## Relaxed crystal structures (computed, ±0.05 eV per atom)

### Mg14ZnCoO16
Space group Pmmm (No. 47), 32 atoms in the conventional cell
Cell: a = 4.193 Å, b = 8.389 Å, c = 8.391 Å
Mg ×1 at 0.0000 0.0000 0.5000; neighbours 6 O at 2.07–2.10 Å
Mg ×1 at 0.0000 0.5000 0.5000; neighbours 6 O at 2.07–2.10 Å
Mg ×2 at 0.5000 0.7500 0.0000; neighbours 6 O at 2.09 Å
Mg ×2 at 0.5000 0.7500 0.5000; neighbours 6 O at 2.10 Å
Mg ×2 at 0.5000 0.0000 0.7500; neighbours 6 O at 2.10 Å
Mg ×2 at 0.5000 0.5000 0.7499; neighbours 6 O at 2.10 Å
Mg ×4 at 0.0000 0.7499 0.7500; neighbours 6 O at 2.10 Å
Zn ×1 at 0.0000 0.0000 0.0000; neighbours 6 O at 2.10–2.12 Å
Co ×1 at 0.0000 0.5000 0.0000; neighbours 6 O at 2.10–2.12 Å
O ×2 at 0.0000 0.0000 0.7469; neighbours 5 Mg at 2.07–2.10 Å, 1 Zn at 2.12 Å
O ×2 at 0.0000 0.5000 0.7468; neighbours 5 Mg at 2.07–2.10 Å, 1 Co at 2.12 Å
O ×4 at 0.5000 0.7500 0.7507; neighbours 6 Mg at 2.09 Å
O ×1 at 0.5000 0.0000 0.0000; neighbours 2 Zn at 2.10 Å, 4 Mg at 2.10 Å
O ×1 at 0.5000 0.5000 0.0000; neighbours 2 Co at 2.10 Å, 4 Mg at 2.10 Å
O ×1 at 0.5000 0.0000 0.5000; neighbours 6 Mg at 2.10 Å
O ×1 at 0.5000 0.5000 0.5000; neighbours 6 Mg at 2.10 Å
O ×2 at 0.0000 0.7499 0.0000; neighbours 4 Mg at 2.10 Å, 1 Co at 2.10 Å, 1 Zn at 2.10 Å
O ×2 at 0.0000 0.7500 0.5000; neighbours 6 Mg at 2.10 Å
Volume 295.1 Å³ per formula unit, formation energy -93.51 eV per formula unit

### MgCo6P4
Space group P-6m2 (No. 187), 11 atoms in the conventional cell
Cell: a = 6.560 Å, c = 3.351 Å
Mg ×1 at 0.6667 0.3333 0.5000; neighbours 6 P at 2.69 Å, 12 Co at 2.82–3.30 Å, 2 Mg at 3.35 Å
Co ×3 at 0.8658 0.1342 0.0000; neighbours 4 P at 2.19–2.27 Å, 8 Co at 2.63–3.35 Å, 2 Mg at 2.82 Å
Co ×3 at 0.2018 0.4037 0.5000; neighbours 5 P at 2.29–2.31 Å, 8 Co at 2.59–3.35 Å, 2 Mg at 3.30 Å
P ×3 at 0.4810 0.5190 0.0000; neighbours 6 Co at 2.19–2.31 Å, 2 Mg at 2.69 Å
P ×1 at 0.0000 0.0000 0.5000; neighbours 9 Co at 2.27–2.29 Å
Volume 124.9 Å³ per formula unit, formation energy -6.92 eV per formula unit

### MgCo6P4
Space group Amm2 (No. 38), 22 atoms in the conventional cell
Cell: a = 3.578 Å, b = 7.196 Å, c = 10.608 Å
Mg ×2 at 0.0000 0.5000 0.6328; neighbours 7 Co at 2.36–2.98 Å, 2 P at 2.45 Å
Co ×4 at 0.5000 0.3040 0.2049; neighbours 4 P at 2.20–2.37 Å, 6 Co at 2.65–2.82 Å, 2 Mg at 2.93 Å
Co ×2 at 0.5000 0.5000 0.9936; neighbours 5 P at 2.15–2.39 Å, 6 Co at 2.43–2.65 Å
Co ×4 at 0.0000 0.7264 0.0105; neighbours 3 P at 2.14 Å, 1 Mg at 2.36 Å, 6 Co at 2.43–3.26 Å
Co ×2 at 0.0000 0.5000 0.3517; neighbours 5 P at 2.22–2.38 Å, 6 Co at 2.59–2.76 Å, 1 Mg at 2.98 Å
P ×4 at 0.5000 0.1988 0.9122; neighbours 6 Co at 2.14–2.38 Å, 1 P at 2.52 Å
P ×2 at 0.5000 0.5000 0.7905; neighbours 3 Co at 2.15–2.37 Å, 2 Mg at 2.45 Å, 2 P at 2.52 Å
P ×2 at 0.0000 0.5000 0.1427; neighbours 9 Co at 2.15–2.39 Å
Volume 136.6 Å³ per formula unit, formation energy -3.02 eV per formula unit

### Mg3Pr4Co2
Space group P2/m (No. 10), 9 atoms in the conventional cell
Cell: a = 7.650 Å, b = 3.801 Å, c = 8.285 Å, β = 109.86 °
Pr ×2 at 0.0968 0.5000 0.2235; neighbours 2 Co at 2.73 Å, 6 Mg at 3.25–3.50 Å, 6 Pr at 3.49–4.09 Å
Pr ×2 at 0.6052 0.5000 0.3163; neighbours 4 Co at 2.94–3.00 Å, 6 Mg at 3.44–3.54 Å, 7 Pr at 3.70–4.93 Å
Mg ×2 at 0.2944 0.0000 0.0022; neighbours 1 Co at 3.11 Å, 1 Mg at 3.16 Å, 8 Pr at 3.34–3.54 Å
Mg ×1 at 0.0000 0.0000 0.5000; neighbours 2 Co at 3.10 Å, 8 Pr at 3.25–3.45 Å
Co ×2 at 0.3495 0.0000 0.3918; neighbours 1 Co at 2.39 Å, 6 Pr at 2.73–3.00 Å, 2 Mg at 3.10 Å
Volume 226.6 Å³ per formula unit, formation energy -1.11 eV per formula unit

### RbMg14Co
Space group P-6m2 (No. 187), 16 atoms in the conventional cell
Cell: a = 6.450 Å, c = 10.473 Å
Rb ×1 at 0.0000 0.0000 0.5000; neighbours 18 Mg at 3.23–4.49 Å
Mg ×3 at 0.9870 0.4935 0.0000; neighbours 10 Mg at 2.99–3.35 Å, 2 Co at 3.23 Å
Mg ×3 at 0.0107 0.5053 0.5000; neighbours 10 Mg at 3.12–3.47 Å, 2 Rb at 3.23 Å
Mg ×6 at 0.1633 0.8367 0.2193; neighbours 1 Co at 2.93 Å, 10 Mg at 2.99–3.47 Å, 1 Rb at 3.46 Å
Mg ×2 at 0.6667 0.3333 0.2610; neighbours 12 Mg at 3.16–3.27 Å, 3 Rb at 4.49 Å
Co ×1 at 0.0000 0.0000 0.0000; neighbours 12 Mg at 2.93–3.23 Å
Volume 377.3 Å³ per formula unit, formation energy 3.33 eV per formula unit
Same arrangement of atoms: CsMg14Ti

### RbMg6Co
Space group Amm2 (No. 38), 16 atoms in the conventional cell
Cell: a = 4.731 Å, b = 5.909 Å, c = 17.247 Å
Rb ×2 at 0.5000 0.0000 0.7257; neighbours 12 Mg at 3.68–4.46 Å, 2 Co at 3.91 Å, 2 Rb at 4.73 Å
Mg ×4 at 0.0000 0.7537 0.5323; neighbours 1 Co at 2.64 Å, 7 Mg at 2.91–3.28 Å, 2 Rb at 4.34 Å
Mg ×2 at 0.0000 0.5000 0.8620; neighbours 6 Mg at 3.02–3.28 Å, 2 Co at 3.05 Å, 4 Rb at 4.46 Å
Mg ×4 at 0.5000 0.2382 0.9229; neighbours 2 Co at 2.77 Å, 7 Mg at 2.82–3.29 Å, 1 Rb at 3.68 Å
Mg ×2 at 0.5000 0.5000 0.5953; neighbours 6 Mg at 3.00–3.29 Å, 2 Rb at 3.71 Å
Co ×2 at 0.0000 0.0000 0.9065; neighbours 8 Mg at 2.64–3.05 Å, 2 Rb at 3.91 Å
Volume 241.0 Å³ per formula unit, formation energy 2.63 eV per formula unit

### MgCo2S4
Space group Imma (No. 74), 28 atoms in the conventional cell
Cell: a = 6.774 Å, b = 6.907 Å, c = 9.519 Å
Mg ×4 at 0.5000 0.0000 0.0000; neighbours 6 S at 2.48–2.55 Å
Co ×4 at 0.7500 0.2500 0.2500; neighbours 6 S at 2.26–2.28 Å
Co ×4 at 0.0000 0.0000 0.0000; neighbours 6 S at 2.30 Å
S ×8 at 0.5000 0.9713 0.7402; neighbours 3 Co at 2.28 Å, 1 Mg at 2.48 Å
S ×8 at 0.7770 0.2500 0.0136; neighbours 3 Co at 2.26–2.30 Å, 2 Mg at 2.55 Å
Volume 111.3 Å³ per formula unit, formation energy -5.04 eV per formula unit

### MgCo2S4
Space group Imma (No. 74), 28 atoms in the conventional cell
Cell: a = 6.796 Å, b = 7.006 Å, c = 9.910 Å
Mg ×4 at 0.2500 0.7500 0.2500; neighbours 6 S at 2.47–2.49 Å
Co ×4 at 0.5000 0.7500 0.6313; neighbours 4 S at 2.20–2.28 Å
Co ×4 at 0.5000 0.0000 0.0000; neighbours 6 S at 2.28–2.32 Å
S ×8 at 0.2242 0.2500 0.4993; neighbours 3 Co at 2.28–2.32 Å, 1 Mg at 2.49 Å
S ×8 at 0.0000 0.9949 0.7299; neighbours 2 Co at 2.20–2.28 Å, 2 Mg at 2.47 Å
Volume 118.0 Å³ per formula unit, formation energy -4.38 eV per formula unit

* * *

## Relaxed crystal structures (±0.7 kcal/mol per atom)

MgCo4S8
Space group R-3m (No. 166), 39 atoms in the conventional cell
Cell: a = 6.747 Å, c = 16.128 Å
Mg ×3 at 0.6667 0.3333 0.3333
Co ×3 at 0.6667 0.3333 0.8333
Co ×9 at 0.8333 0.6667 0.6667
S ×18 at 0.9678 0.4839 0.7463
S ×6 at 0.6667 0.3333 0.5943
Volume 211.9 Å³ per formula unit, formation energy -156 kcal/mol
Same arrangement of atoms: CaTi4S8, CaCo4S8, CaFe4S8, MgCo4O8

MgCo4S8
Space group P1 (No. 1), 13 atoms in the conventional cell
Cell: a = 5.299 Å, b = 5.360 Å, c = 7.732 Å, α = 105.08 °, β = 105.64 °, γ = 90.13 °
Mg ×1 at 0.0248 0.3257 0.2491
Co ×1 at 0.9359 0.4223 0.5651
Co ×1 at 0.0943 0.0652 0.9431
Co ×1 at 0.5775 0.5655 0.9433
Co ×1 at 0.4512 0.9225 0.5649
S ×1 at 0.5242 0.5109 0.4693
S ×1 at 0.6798 0.9280 0.8760
S ×1 at 0.0795 0.8308 0.6274
S ×1 at 0.9494 0.4263 0.8791
S ×1 at 0.5067 0.2235 0.0392
S ×1 at 0.7918 0.0086 0.4585
S ×1 at 0.2374 0.7327 0.0499
S ×1 at 0.3499 0.3356 0.6326
Volume 203.6 Å³ per formula unit, formation energy -123 kcal/mol

MgCo4S8
Space group P1 (No. 1), 13 atoms in the conventional cell
Cell: a = 5.319 Å, b = 5.364 Å, c = 7.437 Å, α = 80.31 °, β = 78.61 °, γ = 89.62 °
Mg ×1 at 0.1230 0.8634 0.7402
Co ×1 at 0.9473 0.4477 0.4334
Co ×1 at 0.0680 0.0307 0.0570
Co ×1 at 0.5501 0.5335 0.0614
Co ×1 at 0.4628 0.9502 0.4341
S ×1 at 0.5397 0.2984 0.5369
S ×1 at 0.6613 0.1307 0.1228
S ×1 at 0.0933 0.0769 0.3668
S ×1 at 0.9264 0.6335 0.1257
S ×1 at 0.4682 0.9307 0.9622
S ×1 at 0.8045 0.7989 0.5336
S ×1 at 0.1980 0.4305 0.9553
S ×1 at 0.3597 0.5774 0.3730
Volume 205.0 Å³ per formula unit, formation energy -122 kcal/mol